Crystal structure (computed, ±0.03 eV per atom)

### LiCSbSO7
Space group P2_1 (No. 4), 22 atoms in the conventional cell
Cell: a = 5.146 Å, b = 6.590 Å, c = 9.166 Å, β = 92.39 °
Li ×2 at 0.7007 0.4913 0.8262
Sb ×2 at 0.1813 0.7266 0.6349
C ×2 at 0.1885 0.7466 0.9090
S ×2 at 0.2643 0.2565 0.6216
O ×2 at 0.8152 0.2960 0.9641
O ×2 at 0.9758 0.7427 0.8181
O ×2 at 0.3961 0.6966 0.8363
O ×2 at 0.1900 0.0667 0.6911
O ×2 at 0.0667 0.4125 0.6624
O ×2 at 0.7590 0.7358 0.5410
O ×2 at 0.5217 0.3266 0.6646
Volume 155.3 Å³ per formula unit, formation energy -17.74 eV per formula unit